Relaxed crystal structures (calculated, ±1.2 kcal/mol per atom)

### MnPtZn2
Space group I4/mmm (No. 139), 8 atoms in the conventional cell
Cell: a = 3.911 Å, c = 7.409 Å
Mn ×2 at 0.5000 0.5000 0.5000
Zn ×4 at 0.5000 0.0000 0.2500
Pt ×2 at 0.0000 0.0000 0.5000
Volume 56.7 Å³ per formula unit, formation energy −41 kcal/mol

### Ce2H8S3O16
Space group P2_1/c (No. 14), 116 atoms in the conventional cell
Cell: a = 12.240 Å, b = 7.096 Å, c = 18.580 Å, β = 130.78 °
Ce ×4 at 0.2169 0.6270 0.4140
Ce ×4 at 0.2000 0.1311 0.6990
H ×4 at 0.9980 0.4594 0.4246
H ×4 at 0.1209 0.3081 0.4735
H ×4 at 0.4683 0.1514 0.7111
H ×4 at 0.5208 0.1829 0.8123
H ×4 at 0.1783 0.4638 0.5843
H ×4 at 0.2374 0.5719 0.6763
H ×4 at 0.4159 0.3006 0.9037
H ×4 at 0.3981 0.4623 0.8407
S ×4 at 0.9142 0.6153 0.1942
S ×4 at 0.1847 0.8941 0.5462
S ×4 at 0.4669 0.6762 0.4038
O ×4 at 0.1023 0.4431 0.4687
O ×4 at 0.4470 0.1214 0.7520
O ×4 at 0.1962 0.4526 0.6439
O ×4 at 0.3679 0.3338 0.8383
O ×4 at 0.8269 0.4472 0.1462
O ×4 at 0.9468 0.6420 0.2866
O ×4 at 0.0578 0.5919 0.2219
O ×4 at 0.8406 0.7829 0.1365
O ×4 at 0.0562 0.8356 0.4490
O ×4 at 0.1969 0.1004 0.5549
O ×4 at 0.1738 0.8303 0.6172
O ×4 at 0.3084 0.8042 0.5635
O ×4 at 0.5992 0.5681 0.4510
O ×4 at 0.4584 0.7634 0.4720
O ×4 at 0.3398 0.5442 0.3488
O ×4 at 0.4491 0.8137 0.3387
Volume 305.5 Å³ per formula unit, formation energy −1272 kcal/mol

### Mg16CdAl12
Space group Cm (No. 8), 58 atoms in the conventional cell
Cell: a = 10.475 Å, b = 14.714 Å, c = 9.063 Å, β = 124.66 °
Mg ×2 at 0.4993 0.5000 0.6577
Mg ×2 at 0.8120 0.5000 0.7090
Mg ×2 at 0.5019 0.5000 0.0020
Mg ×2 at 0.8494 0.5000 0.3372
Mg ×4 at 0.0395 0.3611 0.0011
Mg ×4 at 0.9425 0.3433 0.6007
Mg ×4 at 0.8435 0.8417 0.3979
Mg ×4 at 0.8279 0.8254 0.0045
Mg ×4 at 0.0143 0.3053 0.3155
Mg ×4 at 0.1981 0.7999 0.6821
Al ×2 at 0.1322 0.5000 0.8214
Al ×2 at 0.3180 0.5000 0.1811
Al ×4 at 0.7708 0.4085 0.9938
Al ×4 at 0.5935 0.4065 0.3662
Al ×4 at 0.2261 0.4063 0.6383
Al ×4 at 0.9951 0.8151 0.8123
Al ×4 at 0.1822 0.8147 0.1826
Cd ×2 at 0.1198 0.5000 0.3009
Volume 574.5 Å³ per formula unit, formation energy −19 kcal/mol

### CrH4C4NO10
Space group P1 (No. 1), 20 atoms in the conventional cell
Cell: a = 4.896 Å, b = 5.040 Å, c = 9.378 Å, α = 96.70 °, β = 91.56 °, γ = 96.98 °
Cr ×1 at 0.5002 0.4938 0.5056
H ×1 at 0.2675 0.0717 0.6111
H ×1 at 0.0549 0.2964 0.6192
H ×1 at 0.7225 0.9293 0.3972
H ×1 at 0.9231 0.7005 0.3723
C ×1 at 0.4365 0.1431 0.2441
C ×1 at 0.2378 0.3571 0.2342
C ×1 at 0.5611 0.8273 0.7596
C ×1 at 0.7665 0.6182 0.7694
N ×1 at 0.0910 0.1763 0.0026
O ×1 at 0.5999 0.2071 0.3579
O ×1 at 0.2253 0.5270 0.3387
O ×1 at 0.4047 0.7810 0.6385
O ×1 at 0.7613 0.4459 0.6502
O ×1 at 0.4208 0.9440 0.1587
O ×1 at 0.0712 0.3575 0.1228
O ×1 at 0.5536 0.0152 0.8497
O ×1 at 0.9183 0.6206 0.8721
O ×1 at 0.2101 0.2269 0.5683
O ×1 at 0.7738 0.7610 0.4279
Volume 227.9 Å³ per formula unit, formation energy −446 kcal/mol

### LaRh2P2
Space group P4/nmm (No. 129), 10 atoms in the conventional cell, origin choice 2
Cell: a = 4.164 Å, c = 9.582 Å
La ×2 at 0.7500 0.7500 0.2579
P ×2 at 0.7500 0.2500 0.5000
P ×2 at 0.7500 0.7500 0.8620
Rh ×2 at 0.7500 0.2500 0.0000
Rh ×2 at 0.7500 0.7500 0.6105
Volume 83.1 Å³ per formula unit, formation energy −136 kcal/mol

### KCN3O6
Space group I-42d (No. 122), 88 atoms in the conventional cell
Cell: a = 11.273 Å, c = 8.662 Å
K ×8 at 0.9759 0.2500 0.1250
C ×8 at 0.7500 0.9369 0.3750
N ×16 at 0.8349 0.0016 0.2900
N ×8 at 0.1852 0.7500 0.6250
O ×16 at 0.9030 0.6318 0.5948
O ×16 at 0.1663 0.2610 0.9360
O ×16 at 0.9616 0.1277 0.8329
Volume 137.6 Å³ per formula unit, formation energy −91 kcal/mol